# Relaxed crystal structures (computed, ±1.2 kcal/mol per atom)

Ti3VO8
Space group Cc (No. 9), 48 atoms in the conventional cell
Cell: a = 5.848 Å, b = 10.208 Å, c = 8.845 Å, β = 92.01 °
Ti ×4 at 0.7528 0.9184 0.7989; neighbours 6 O at 1.90–2.04 Å
Ti ×4 at 0.4815 0.6706 0.7940; neighbours 6 O at 1.89–2.08 Å
Ti ×4 at 0.2535 0.9275 0.7847; neighbours 6 O at 1.90–2.04 Å
V ×4 at 0.5055 0.8277 0.5197; neighbours 6 O at 1.78–2.01 Å
O ×4 at 0.7478 0.9145 0.3991; neighbours 2 Ti at 1.89–1.92 Å, 1 V at 2.01 Å
O ×4 at 0.7103 0.7640 0.6542; neighbours 1 V at 1.78 Å, 2 Ti at 2.04–2.08 Å
O ×4 at 0.5060 0.8352 0.9016; neighbours 3 Ti at 1.93–2.01 Å
O ×4 at 0.4924 0.5041 0.6854; neighbours 3 Ti at 1.90–1.96 Å
O ×4 at 0.5064 0.6685 0.3930; neighbours 2 Ti at 1.90–2.02 Å, 1 V at 1.97 Å
O ×4 at 0.4973 0.9768 0.6601; neighbours 2 Ti at 1.90–1.99 Å, 1 V at 1.97 Å
O ×4 at 0.2825 0.7619 0.6586; neighbours 2 Ti at 1.89–2.04 Å, 1 V at 1.94 Å
O ×4 at 0.2635 0.9100 0.3952; neighbours 2 Ti at 1.93–2.02 Å, 1 V at 1.95 Å
Volume 131.9 Å³ per formula unit, formation energy −818 kcal/mol

---

Mn3P2O15
Space group P2_1/c (No. 14), 80 atoms in the conventional cell
Cell: a = 11.361 Å, b = 12.057 Å, c = 7.720 Å, β = 100.32 °
Mn ×4 at 0.5079 0.3792 0.5588; neighbours 6 O at 1.77–2.07 Å
Mn ×4 at 0.5081 0.1212 0.4282; neighbours 6 O at 1.76–2.16 Å
Mn ×4 at 0.1747 0.6210 0.9852; neighbours 6 O at 1.88–2.60 Å
P ×4 at 0.3309 0.4317 0.2024; neighbours 4 O at 1.45–1.61 Å
P ×4 at 0.6815 0.2954 0.2956; neighbours 4 O at 1.50–1.60 Å
O ×4 at 0.2301 0.5168 0.1625; neighbours 1 P at 1.53 Å, 1 Mn at 1.88 Å
O ×4 at 0.4208 0.0352 0.5719; neighbours 1 P at 1.61 Å, 2 Mn at 1.92–2.05 Å
O ×4 at 0.2960 0.1845 0.6972; neighbours 1 P at 1.45 Å
O ×4 at 0.4104 0.0313 0.8863; neighbours 1 P at 1.60 Å, 2 Mn at 1.91–2.07 Å
O ×4 at 0.6292 0.3687 0.4187; neighbours 1 P at 1.50 Å, 1 Mn at 1.90 Å
O ×4 at 0.8084 0.2613 0.3638; neighbours 1 P at 1.50 Å, 1 Mn at 2.04 Å
O ×4 at 0.3273 0.6496 0.8879; neighbours 1 P at 1.55 Å, 2 Mn at 2.04–2.16 Å
O ×4 at 0.6032 0.1849 0.2666; neighbours 1 P at 1.60 Å, 2 Mn at 1.93–1.95 Å
O ×4 at 0.4145 0.0930 0.2242; neighbours 2 Mn at 1.77–1.83 Å
O ×4 at 0.9986 0.1097 0.5451; neighbours 1 O at 1.27 Å, 1 Mn at 1.94 Å
O ×4 at 0.9732 0.1735 0.6648; neighbours 1 O at 1.27 Å, 1 Mn at 1.97 Å
O ×4 at 0.8490 0.9672 0.7543; neighbours 1 O at 1.21 Å, 1 Mn at 2.60 Å
O ×4 at 0.0546 0.4313 0.6782; neighbours 1 O at 1.21 Å
O ×4 at 0.4488 0.2479 0.4873; neighbours 2 Mn at 1.76 Å
O ×4 at 0.1695 0.2242 0.9323
Volume 260.1 Å³ per formula unit, formation energy −644 kcal/mol

---

AuN2Br3
Space group Cm (No. 8), 12 atoms in the conventional cell
Cell: a = 7.819 Å, b = 6.499 Å, c = 6.620 Å, β = 111.28 °
Au ×2 at 0.9909 0.0000 0.9907; neighbours 2 N at 1.93–2.10 Å, 2 Br at 2.42 Å
Br ×2 at 0.5466 0.0000 0.5408; neighbours 1 N at 1.73 Å
Br ×2 at 0.2322 0.0000 0.8399; neighbours 1 Au at 2.43 Å
Br ×2 at 0.7703 0.0000 0.1700; neighbours 1 Au at 2.42 Å
N ×2 at 0.1783 0.0000 0.2764; neighbours 1 Au at 1.93 Å
N ×2 at 0.7816 0.0000 0.6823; neighbours 1 Br at 1.73 Å, 1 Au at 2.10 Å
Volume 156.7 Å³ per formula unit, formation energy 183 kcal/mol

---

LaNi5As3
Space group Pnma (No. 62), 72 atoms in the conventional cell
Cell: a = 11.180 Å, b = 3.879 Å, c = 24.279 Å
La ×4 at 0.0872 0.2500 0.8376; neighbours 7 As at 3.09–3.27 Å, 14 Ni at 3.37–3.92 Å, 2 La at 3.88 Å
La ×4 at 0.0866 0.7500 0.6037; neighbours 9 As at 3.06–3.82 Å, 12 Ni at 3.09–3.61 Å, 2 La at 3.88 Å
Ni ×4 at 0.4797 0.7500 0.7702; neighbours 4 As at 2.33–2.38 Å, 5 Ni at 2.42–2.89 Å, 3 La at 3.28–3.47 Å
Ni ×4 at 0.6615 0.7500 0.2489; neighbours 6 Ni at 2.48–2.55 Å, 6 As at 2.54–3.03 Å, 2 La at 3.51 Å
Ni ×4 at 0.1172 0.2500 0.0895; neighbours 4 As at 2.34–2.44 Å, 5 Ni at 2.59–2.73 Å, 3 La at 3.33–3.48 Å
Ni ×4 at 0.2069 0.2500 0.9894; neighbours 5 As at 2.40–2.64 Å, 8 Ni at 2.63–3.02 Å, 2 La at 3.61–3.92 Å
Ni ×4 at 0.4771 0.2500 0.5333; neighbours 4 As at 2.36–2.39 Å, 7 Ni at 2.58–3.02 Å, 1 La at 3.37 Å
Ni ×4 at 0.1957 0.7500 0.7330; neighbours 4 As at 2.33–2.39 Å, 5 Ni at 2.42–2.90 Å, 3 La at 3.37–3.42 Å
Ni ×4 at 0.5897 0.2500 0.9960; neighbours 4 As at 2.39–2.43 Å, 5 Ni at 2.60–3.01 Å, 3 La at 3.10–3.28 Å
Ni ×4 at 0.6033 0.7500 0.1502; neighbours 4 As at 2.35–2.50 Å, 5 Ni at 2.48–2.89 Å, 3 La at 3.09–3.47 Å
Ni ×4 at 0.2791 0.2500 0.6526; neighbours 4 As at 2.33–2.46 Å, 5 Ni at 2.48–2.90 Å, 3 La at 3.13–3.45 Å
Ni ×4 at 0.2863 0.7500 0.9133; neighbours 4 As at 2.31–2.46 Å, 5 Ni at 2.60–2.82 Å, 3 La at 3.38–3.48 Å
As ×4 at 0.5994 0.7500 0.0532; neighbours 7 Ni at 2.35–2.46 Å, 3 La at 3.10–3.81 Å
As ×4 at 0.7280 0.7500 0.4434; neighbours 7 Ni at 2.33–2.55 Å, 2 La at 3.06 Å
As ×4 at 0.4116 0.7500 0.2030; neighbours 8 Ni at 2.38–3.03 Å, 3 La at 3.09–3.27 Å
As ×4 at 0.0878 0.7500 0.9400; neighbours 7 Ni at 2.31–2.64 Å, 2 La at 3.15 Å
As ×4 at 0.6222 0.2500 0.3141; neighbours 7 Ni at 2.33–2.54 Å, 3 La at 3.09–3.82 Å
As ×4 at 0.7021 0.2500 0.1828; neighbours 7 Ni at 2.33–2.56 Å, 3 La at 3.09–3.76 Å
Volume 131.6 Å³ per formula unit, formation energy −142 kcal/mol

---

CsRb2TaF6
Space group P-1 (No. 2), 10 atoms in the conventional cell
Cell: a = 6.063 Å, b = 6.198 Å, c = 7.521 Å, α = 67.67 °, β = 67.03 °, γ = 63.44 °
Cs ×1 at 0.5000 0.5000 0.5000; neighbours 6 F at 2.90–2.94 Å
Rb ×2 at 0.2877 0.2907 0.1251; neighbours 8 F at 2.75–3.37 Å
Ta ×1 at 0.0000 0.0000 0.0000; neighbours 6 F at 2.06–2.10 Å
F ×2 at 0.2491 0.7584 0.8221; neighbours 1 Ta at 2.06 Å, 3 Rb at 2.86–3.26 Å, 1 Cs at 2.94 Å
F ×2 at 0.7414 0.1797 0.8222; neighbours 1 Ta at 2.10 Å, 3 Rb at 2.80–3.37 Å, 1 Cs at 2.91 Å
F ×2 at 0.8703 0.7125 0.1914; neighbours 1 Ta at 2.07 Å, 2 Rb at 2.75–2.90 Å, 1 Cs at 2.90 Å
Volume 225.4 Å³ per formula unit, formation energy −661 kcal/mol

---

RbCuPdF5
Space group Pnma (No. 62), 32 atoms in the conventional cell
Cell: a = 6.225 Å, b = 7.109 Å, c = 10.733 Å
Rb ×4 at 0.4703 0.2500 0.3488; neighbours 11 F at 2.82–3.28 Å
Cu ×4 at 0.0000 0.0000 0.5000; neighbours 6 F at 1.91–2.22 Å
Pd ×4 at 0.6886 0.7500 0.3045; neighbours 4 F at 1.95–1.97 Å
F ×8 at 0.6602 0.5497 0.1819; neighbours 1 Pd at 1.95 Å, 1 Cu at 2.22 Å, 2 Rb at 2.89–3.02 Å
F ×8 at 0.2159 0.9437 0.0645; neighbours 1 Cu at 1.94 Å, 1 Pd at 1.97 Å, 2 Rb at 2.82–2.93 Å
F ×4 at 0.5330 0.7500 0.9385; neighbours 2 Cu at 1.91 Å, 3 Rb at 3.08–3.28 Å
Volume 118.7 Å³ per formula unit, formation energy −368 kcal/mol


# Isostructural J2Ti3VP6O24, J = Fe, Co, Ni and Cu, R3 (No. 146) (±0.03 eV per atom)

{"compound": "Fe2Ti3VP6O24", "a (Å)": "8.557", "c (Å)": "20.508", "volume per formula unit (Å³)": "433.2", "J–O distance (Å)": "2.16", "energy of formation (eV per formula unit)": "-94.83"}
{"compound": "Co2Ti3VP6O24", "a (Å)": "8.539", "c (Å)": "20.449", "volume per formula unit (Å³)": "430.2", "J–O distance (Å)": "2.14", "energy of formation (eV per formula unit)": "-93.88"}
{"compound": "Ni2Ti3VP6O24", "a (Å)": "8.524", "c (Å)": "20.310", "volume per formula unit (Å³)": "426.0", "J–O distance (Å)": "2.10", "energy of formation (eV per formula unit)": "-93.37"}
{"compound": "Cu2Ti3VP6O24", "a (Å)": "8.499", "c (Å)": "20.947", "volume per formula unit (Å³)": "436.8", "J–O distance (Å)": "2.28", "energy of formation (eV per formula unit)": "-91.81"}


# Li4Cu3Ti2V3O16 polymorphs (±18 kJ/mol)

a) P1, 281.8 Å³ per formula unit, energy above the lowest 0.0 kJ/mol
   Li: 4 O at 1.82–2.03 Å
   Ti: 6 O at 1.78–2.37 Å
   V: 6 O at 1.68–2.22 Å, 0 to 1 V at 2.86 Å
   Cu: 6 O at 1.91–2.45 Å
   O: 0 to 1 Ti at 1.78–2.37 Å, 1 Li at 1.82–2.03 Å, 0 to 2 V at 1.68–2.22 Å, 0 to 2 Cu at 1.91–2.45 Å
b) P1, 290.3 Å³ per formula unit, energy above the lowest 2.9 kJ/mol
   Li: 4 O at 1.83–2.20 Å
   Ti: 6 O at 1.78–2.47 Å
   V: 5 to 6 O at 1.66–2.72 Å
   Cu: 4 to 6 O at 1.90–2.39 Å
   O: 0 to 2 V at 1.66–2.72 Å, 1 Li at 1.83–2.20 Å, 0 to 1 Ti at 1.78–2.47 Å, 0 to 2 Cu at 1.90–2.39 Å


# Relaxed crystal structure (±3 kJ/mol per atom)

### Li5TiV3O8
Space group P2_1 (No. 4), 68 atoms in the conventional cell
Cell: a = 8.328 Å, b = 8.327 Å, c = 8.336 Å, β = 90.35 °
Li ×2; neighbours 4 O at 1.80–1.83 Å
Li ×2; neighbours 6 O at 1.93–2.35 Å
Li ×2; neighbours 6 O at 1.96–2.42 Å
Li ×2; neighbours 6 O at 1.92–2.38 Å
Li ×2; neighbours 6 O at 1.94–2.42 Å
Li ×2; neighbours 6 O at 1.96–2.37 Å
Li ×2; neighbours 6 O at 1.95–2.43 Å
Li ×2; neighbours 6 O at 1.92–2.36 Å
Li ×2; neighbours 6 O at 1.95–2.24 Å
Li ×2; neighbours 4 O at 1.82–1.84 Å
Ti ×2; neighbours 6 O at 1.98–2.00 Å
Ti ×2; neighbours 6 O at 1.97–2.05 Å, 3 V at 2.82–2.84 Å
V ×2; neighbours 6 O at 2.04–2.14 Å, 2 V at 2.69–2.72 Å, 1 Ti at 2.84 Å
V ×2; neighbours 6 O at 2.08–2.11 Å
V ×2; neighbours 6 O at 2.05–2.13 Å, 2 V at 2.69–2.74 Å, 1 Ti at 2.82 Å
V ×2; neighbours 6 O at 2.02–2.06 Å
V ×2; neighbours 6 O at 2.05–2.13 Å, 2 V at 2.72–2.74 Å, 1 Ti at 2.83 Å
V ×2; neighbours 6 O at 2.08 Å
O ×2; neighbours 3 Li at 1.92–1.96 Å, 3 V at 2.08 Å
O ×2; neighbours 3 Li at 1.95–2.06 Å, 1 Ti at 1.98 Å, 2 V at 2.10–2.14 Å
O ×2; neighbours 3 Li at 1.95–2.00 Å, 1 Ti at 1.99 Å, 2 V at 2.11 Å
O ×2; neighbours 3 Li at 1.97–2.04 Å, 1 Ti at 1.99 Å, 2 V at 2.11–2.13 Å
O ×2; neighbours 4 Li at 1.83–2.42 Å, 1 Ti at 1.99 Å, 2 V at 2.05–2.10 Å
O ×2; neighbours 4 Li at 1.80–2.18 Å, 3 V at 2.04 Å
O ×2; neighbours 4 Li at 1.81–2.38 Å, 1 Ti at 1.97 Å, 2 V at 2.06 Å
O ×2; neighbours 4 Li at 1.83–2.42 Å, 1 Ti at 1.98 Å, 2 V at 2.10 Å
O ×2; neighbours 4 Li at 1.82–2.35 Å, 1 Ti at 1.98 Å, 2 V at 2.06–2.08 Å
O ×2; neighbours 4 Li at 1.84–2.43 Å, 1 Ti at 2.00 Å, 2 V at 2.05–2.09 Å
O ×2; neighbours 4 Li at 1.83–2.27 Å, 3 V at 2.02–2.09 Å
O ×2; neighbours 4 Li at 1.82–2.37 Å, 1 Ti at 1.99 Å, 2 V at 2.06 Å
O ×2; neighbours 3 Li at 1.93–2.00 Å, 2 V at 2.04–2.09 Å, 1 Ti at 2.05 Å
O ×2; neighbours 3 Li at 1.95–2.06 Å, 1 Ti at 2.02 Å, 2 V at 2.08–2.13 Å
O ×2; neighbours 3 Li at 1.98–2.02 Å, 1 Ti at 2.04 Å, 2 V at 2.06–2.10 Å
O ×2; neighbours 3 Li at 1.92–1.98 Å, 3 V at 2.02–2.11 Å
Volume 144.5 Å³ per formula unit, formation energy -4051 kJ/mol


# Relaxed crystal structure (±0.03 eV per atom)

### Li5TiV3O8
Space group Cm (No. 8), 34 atoms in the conventional cell
Cell: a = 12.252 Å, b = 4.071 Å, c = 6.484 Å, β = 108.18 °
Li ×2 at 0.9404 0.0000 0.6389; neighbours 5 O at 1.94–2.08 Å
Li ×2 at 0.8104 0.0000 0.0094; neighbours 5 O at 1.93–2.07 Å
Li ×2 at 0.6731 0.5000 0.0045; neighbours 5 O at 2.00–2.09 Å
Li ×2 at 0.9973 0.5000 0.0054; neighbours 4 O at 1.89–2.10 Å
Li ×2 at 0.5500 0.5000 0.3619; neighbours 5 O at 1.95–2.09 Å
Ti ×2 at 0.7771 0.5000 0.6840; neighbours 6 O at 1.92–2.10 Å
V ×2 at 0.8848 0.5000 0.3261; neighbours 6 O at 1.98–2.09 Å
V ×2 at 0.7125 0.0000 0.3321; neighbours 6 O at 2.02–2.13 Å
V ×2 at 0.6069 0.0000 0.6762; neighbours 6 O at 2.03–2.10 Å
O ×2 at 0.8818 0.0000 0.3245; neighbours 3 Li at 1.94–2.00 Å, 3 V at 2.04–2.09 Å
O ×2 at 0.9367 0.5000 0.6648; neighbours 1 Ti at 2.00 Å, 3 Li at 2.04–2.10 Å, 2 V at 2.06–2.09 Å
O ×2 at 0.7784 0.0000 0.6772; neighbours 2 Ti at 2.04 Å, 2 Li at 2.07 Å, 2 V at 2.10–2.13 Å
O ×2 at 0.8343 0.5000 0.9949; neighbours 1 Ti at 1.92 Å, 4 Li at 1.98–2.06 Å, 1 V at 2.04 Å
O ×2 at 0.7173 0.5000 0.3426; neighbours 3 V at 2.04–2.09 Å, 2 Li at 2.09 Å, 1 Ti at 2.10 Å
O ×2 at 0.5481 0.0000 0.3347; neighbours 3 V at 1.98–2.10 Å, 3 Li at 2.03 Å
O ×2 at 0.6518 0.0000 0.0051; neighbours 4 Li at 1.89–2.05 Å, 2 V at 2.02 Å
O ×2 at 0.6096 0.5000 0.6780; neighbours 3 Li at 1.95–2.01 Å, 2 V at 2.04 Å, 1 Ti at 2.04 Å
Volume 153.6 Å³ per formula unit, formation energy -41.98 eV per formula unit


# Ti3V5O16 polymorphs (±4 kcal/mol)

1) P1, 262.0 Å³ per formula unit, energy above the lowest 0.0 kcal/mol
   Ti: 6 O at 1.80–2.20 Å, 0 to 1 Ti at 2.88 Å, 1 to 2 V at 2.85–2.89 Å
   V: 6 O at 1.71–2.17 Å, 0 to 2 Ti at 2.85–2.89 Å, 0 to 1 V at 2.80 Å
   O: 1 to 3 V at 1.71–2.17 Å, 0 to 2 Ti at 1.80–2.20 Å
2) P1, 262.3 Å³ per formula unit, energy above the lowest 0.6 kcal/mol
   Ti: 6 O at 1.80–2.22 Å, 0 to 1 V at 2.82 Å
   V: 6 O at 1.70–2.20 Å, 0 to 1 Ti at 2.82 Å
   O: 0 to 2 Ti at 1.80–2.22 Å, 1 to 3 V at 1.70–2.20 Å